## Crystal structures (calculated, from a machine-learned potential, ±1.2 kcal/mol per atom)

### Fe3Ni3Si2
Space group Pmmm (No. 47), 8 atoms in the conventional cell
Cell: a = 3.436 Å, b = 3.641 Å, c = 7.071 Å
Fe ×2 at 0.0000 0.0000 0.7524; neighbours 5 Fe at 2.45–3.50 Å, 6 Ni at 2.48–2.55 Å, 4 Si at 2.50 Å
Fe ×1 at 0.5000 0.0000 0.0000; neighbours 6 Fe at 2.45–3.44 Å, 4 Ni at 2.50 Å, 4 Si at 2.56 Å
Si ×2 at 0.5000 0.5000 0.7452; neighbours 6 Ni at 2.44–2.51 Å, 6 Fe at 2.50–2.56 Å
Ni ×1 at 0.5000 0.0000 0.5000; neighbours 4 Fe at 2.48 Å, 4 Ni at 2.50 Å, 4 Si at 2.51 Å
Ni ×1 at 0.0000 0.5000 0.0000; neighbours 4 Si at 2.49 Å, 8 Fe at 2.50–2.53 Å
Ni ×1 at 0.0000 0.5000 0.5000; neighbours 4 Si at 2.44 Å, 4 Ni at 2.50 Å, 4 Fe at 2.55 Å
Volume 88.4 Å³ per formula unit, formation energy −50 kcal/mol

### MgMnV3O8
Space group P1 (No. 1), 13 atoms in the conventional cell
Cell: a = 5.281 Å, b = 5.470 Å, c = 6.914 Å, α = 86.85 °, β = 88.62 °, γ = 89.59 °
Mg ×1 at 0.5090 0.0811 0.6249; neighbours 4 O at 1.96 Å
Mn ×1 at 0.4940 0.1051 0.1261; neighbours 4 O at 2.03–2.09 Å
V ×1 at 0.0150 0.9161 0.8989; neighbours 4 O at 1.67–1.88 Å
V ×1 at 0.4954 0.5885 0.3550; neighbours 4 O at 1.67–1.88 Å
V ×1 at 0.9954 0.4175 0.6240; neighbours 4 O at 1.73–1.86 Å
O ×1 at 0.3411 0.9970 0.8761; neighbours 1 V at 1.78 Å, 1 Mg at 1.96 Å, 1 Mn at 2.04 Å
O ×1 at 0.4485 0.9047 0.3902; neighbours 1 V at 1.77 Å, 1 Mg at 1.97 Å, 1 Mn at 2.09 Å
O ×1 at 0.9609 0.6042 0.8169; neighbours 2 V at 1.73–1.85 Å
O ×1 at 0.8143 0.4780 0.4196; neighbours 2 V at 1.74–1.84 Å
O ×1 at 0.3348 0.3934 0.5536; neighbours 2 V at 1.85–1.88 Å, 1 Mg at 1.98 Å
O ×1 at 0.4259 0.4680 0.1455; neighbours 1 V at 1.67 Å, 1 Mn at 2.03 Å
O ×1 at 0.8641 0.1113 0.7008; neighbours 2 V at 1.86–1.88 Å, 1 Mg at 1.97 Å
O ×1 at 0.8605 0.9871 0.1015; neighbours 1 V at 1.67 Å, 1 Mn at 2.04 Å
Volume 199.3 Å³ per formula unit, formation energy −706 kcal/mol

### Ni2InSbO6
Space group R3 (No. 146), 30 atoms in the conventional cell
Cell: a = 5.197 Å, c = 13.953 Å
In ×3 at 0.0000 0.0000 0.2052; neighbours 6 O at 2.09–2.24 Å
Ni ×3 at 0.6667 0.3333 0.3312; neighbours 6 O at 2.02–2.12 Å
Ni ×3 at 0.3333 0.6667 0.1594; neighbours 6 O at 2.04–2.13 Å
Sb ×3 at 0.6667 0.3333 0.0293; neighbours 6 O at 1.96–2.02 Å
O ×9 at 0.6927 0.6800 0.0947; neighbours 1 Sb at 1.96 Å, 2 Ni at 2.04–2.12 Å, 1 In at 2.24 Å
O ×9 at 0.0365 0.6540 0.2669; neighbours 1 Sb at 2.02 Å, 2 Ni at 2.02–2.13 Å, 1 In at 2.09 Å
Volume 108.8 Å³ per formula unit, formation energy −369 kcal/mol
Same arrangement of atoms: Mg2CrWO6, CaLu2TiO6, Mg2TiWO6, CaY2ZrO6